# Relaxed crystal structures (calculated, from a machine-learned potential, ±1.2 kcal/mol per atom)

### MgMo2W2Te4Se2S2
Space group Cm (No. 8), 26 atoms in the conventional cell
Cell: a = 5.834 Å, b = 3.368 Å, c = 39.026 Å, β = 90.05 °
Mg ×2 at 0.6683 0.0000 0.6367; neighbours 1 Se at 2.96 Å, 3 S at 2.98–3.00 Å
Te ×2 at 0.8322 0.5000 0.2970; neighbours 3 W at 2.69 Å
Te ×2 at 0.6665 0.0000 0.9482; neighbours 3 Mo at 2.69 Å
Te ×2 at 0.6659 0.0000 0.8531; neighbours 3 Mo at 2.69 Å
Te ×2 at 0.8328 0.5000 0.3924; neighbours 3 W at 2.69 Å
Mo ×2 at 0.8329 0.5000 0.9007; neighbours 6 Te at 2.69 Å, 6 Mo at 3.37 Å
Mo ×2 at 0.6653 0.0000 0.7336; neighbours 6 S at 2.45–2.47 Å
W ×2 at 0.8332 0.5000 0.5186; neighbours 6 Se at 2.54 Å
W ×2 at 0.6658 0.0000 0.3447; neighbours 6 Te at 2.69 Å, 6 W at 3.37 Å
Se ×2 at 0.6668 0.0000 0.5607; neighbours 3 W at 2.55 Å, 1 Mg at 2.96 Å
Se ×2 at 0.6663 0.0000 0.4765; neighbours 3 W at 2.54 Å
S ×2 at 0.8318 0.5000 0.6947; neighbours 3 Mo at 2.47 Å, 3 Mg at 2.98–3.00 Å
S ×2 at 0.8322 0.5000 0.7716; neighbours 3 Mo at 2.45 Å
Volume 383.4 Å³ per formula unit, formation energy -114 kcal/mol

### EuCu9Sn4
Space group I4/mcm (No. 140), 56 atoms in the conventional cell
Cell: a = 8.572 Å, c = 12.408 Å
Eu ×4 at 0.5000 0.5000 0.2500; neighbours 8 Sn at 3.49 Å, 16 Cu at 3.59–3.60 Å
Cu ×16 at 0.3911 0.1089 0.3253; neighbours 6 Cu at 2.54–2.74 Å, 4 Sn at 2.57–2.67 Å, 2 Eu at 3.60 Å
Cu ×16 at 0.2976 0.5561 0.5000; neighbours 6 Cu at 2.55–2.93 Å, 4 Sn at 2.72–2.76 Å, 2 Eu at 3.59 Å
Cu ×4 at 0.0000 0.5000 0.5000; neighbours 8 Cu at 2.54–2.60 Å, 4 Sn at 2.73 Å
Sn ×16 at 0.1848 0.3152 0.3746; neighbours 9 Cu at 2.57–2.76 Å, 2 Sn at 3.11–3.47 Å, 2 Eu at 3.49 Å
Volume 227.9 Å³ per formula unit, formation energy -74 kcal/mol

### Zn2MoSbO6
Space group P2_1/m (No. 11), 20 atoms in the conventional cell
Cell: a = 5.282 Å, b = 7.707 Å, c = 5.284 Å, β = 90.98 °
Zn ×2 at 0.9977 0.2500 0.0381; neighbours 4 O at 2.00–2.09 Å
Zn ×2 at 0.4767 0.2500 0.5199; neighbours 4 O at 1.98–2.16 Å
Sb ×2 at 0.5000 0.5000 0.0000; neighbours 6 O at 1.94–2.09 Å
Mo ×2 at 0.0000 0.5000 0.5000; neighbours 6 O at 2.09 Å
O ×4 at 0.1852 0.5673 0.1638; neighbours 1 Sb at 1.96 Å, 1 Zn at 2.00 Å, 1 Mo at 2.11 Å
O ×4 at 0.3449 0.9314 0.6802; neighbours 1 Sb at 1.94 Å, 1 Zn at 2.00 Å, 1 Mo at 2.11 Å
O ×2 at 0.6287 0.7500 0.0871; neighbours 2 Zn at 2.09–2.16 Å, 2 Sb at 2.09 Å
O ×2 at 0.1183 0.2500 0.4009; neighbours 2 Zn at 1.98–2.01 Å, 2 Mo at 2.09 Å
Volume 107.5 Å³ per formula unit, formation energy -382 kcal/mol

### Na5Sc2Ti2SiP5O24
Space group P1 (No. 1), 117 atoms in the conventional cell
Cell: a = 8.753 Å, b = 8.780 Å, c = 21.770 Å, α = 89.86 °, β = 89.69 °, γ = 60.12 °
Na: neighbours 6 to 9 O at 2.31–3.05 Å
Sc: neighbours 6 O at 1.98–2.18 Å
Ti: neighbours 6 O at 1.80–2.16 Å
Si: neighbours 4 O at 1.58–1.67 Å
P: neighbours 4 O at 1.49–1.59 Å
O: neighbours 0 to 1 P at 1.49–1.59 Å, 0 to 1 Sc at 1.98–2.18 Å, 0 to 3 Na at 2.31–3.05 Å, 0 to 1 Ti at 1.80–2.16 Å, 0 to 1 Si at 1.58–1.67 Å
Volume 483.6 Å³ per formula unit, formation energy -2633 kcal/mol

---

# Relaxed crystal structures (±6 kJ/mol per atom)

Fe2Mo3O12
Space group Pbcn (No. 60), 68 atoms in the conventional cell
Cell: a = 12.762 Å, b = 9.280 Å, c = 9.335 Å
Fe ×8 at 0.3794 0.7491 0.9630; neighbours 6 O at 1.96–2.01 Å
Mo ×4 at 0.5000 0.5228 0.2500; neighbours 4 O at 1.76 Å
Mo ×8 at 0.3544 0.9020 0.6228; neighbours 4 O at 1.76 Å
O ×8 at 0.1773 0.3673 0.8033; neighbours 1 Mo at 1.76 Å, 1 Fe at 1.99 Å
O ×8 at 0.0227 0.3268 0.5831; neighbours 1 Mo at 1.76 Å, 1 Fe at 2.01 Å
O ×8 at 0.9022 0.9117 0.1757; neighbours 1 Mo at 1.76 Å, 1 Fe at 2.00 Å
O ×8 at 0.1412 0.5902 0.5983; neighbours 1 Mo at 1.76 Å, 1 Fe at 1.97 Å
O ×8 at 0.0567 0.8700 0.6155; neighbours 1 Mo at 1.76 Å, 1 Fe at 1.98 Å
O ×8 at 0.2601 0.8256 0.5079; neighbours 1 Mo at 1.76 Å, 1 Fe at 1.96 Å
Volume 276.4 Å³ per formula unit, formation energy -3053 kJ/mol

NpRu2Si2
Space group I4/mmm (No. 139), 10 atoms in the conventional cell
Cell: a = 4.137 Å, c = 9.568 Å
Np ×2 at 0.5000 0.5000 0.5000; neighbours 8 Ru at 3.16 Å, 10 Si at 3.18–3.55 Å, 4 Np at 4.14 Å
Si ×4 at 0.0000 0.0000 0.6294; neighbours 4 Ru at 2.37 Å, 1 Si at 2.48 Å, 5 Np at 3.18–3.55 Å
Ru ×4 at 0.0000 0.5000 0.7500; neighbours 4 Si at 2.37 Å, 4 Ru at 2.92 Å, 4 Np at 3.16 Å
Volume 81.9 Å³ per formula unit, formation energy -355 kJ/mol